# Crystal structures (calculated, from a machine-learned potential, ±0.03 eV/atom)

### CBrF2
Space group P2_1/c (No. 14), 16 atoms in the conventional cell
Cell: a = 5.922 Å, b = 6.172 Å, c = 8.430 Å, β = 114.29 °
C ×4; neighbours 2 F at 1.33 Å, 1 C at 1.55 Å, 1 Br at 1.92 Å
Br ×4; neighbours 1 C at 1.92 Å
F ×4; neighbours 1 C at 1.33 Å
F ×4; neighbours 1 C at 1.33 Å
Volume 70.2 Å³ per formula unit, formation energy −1.102 eV/atom

### NF2
Space group P1 (No. 1), 12 atoms in the conventional cell
Cell: a = 3.381 Å, b = 7.447 Å, c = 7.473 Å, α = 88.09 °, β = 86.42 °, γ = 89.63 °
N ×1; neighbours 2 F at 1.35 Å
N ×1; neighbours 2 F at 1.35 Å
N ×1; neighbours 2 F at 1.35 Å
N ×1; neighbours 2 F at 1.35 Å
F ×1; neighbours 1 N at 1.35 Å
F ×1; neighbours 1 N at 1.35 Å
F ×1; neighbours 1 N at 1.35 Å
F ×1; neighbours 1 N at 1.35 Å
F ×1; neighbours 1 N at 1.35 Å
F ×1; neighbours 1 N at 1.35 Å
F ×1; neighbours 1 N at 1.35 Å
F ×1; neighbours 1 N at 1.35 Å
Volume 46.9 Å³ per formula unit, formation energy 0.067 eV/atom